# Relaxed crystal structures (calculated, from a machine-learned potential, ±5 kJ/mol per atom)

### Li4V3Sb5O16
Space group P1 (No. 1), 28 atoms in the conventional cell
Cell: a = 6.086 Å, b = 6.140 Å, c = 10.250 Å, α = 91.36 °, β = 90.23 °, γ = 116.52 °
Li ×1 at 0.3314 0.6648 0.1233
Li ×1 at 0.9977 0.9691 0.0081
Li ×1 at 0.9943 0.9928 0.4992
Li ×1 at 0.6863 0.3440 0.5977
V ×1 at 0.1728 0.8388 0.7746
V ×1 at 0.8255 0.6678 0.2810
V ×1 at 0.3445 0.1885 0.2866
Sb ×1 at 0.6693 0.8257 0.7845
Sb ×1 at 0.3094 0.6705 0.4894
Sb ×1 at 0.1717 0.3545 0.7866
Sb ×1 at 0.8410 0.1799 0.2819
Sb ×1 at 0.6266 0.2867 0.0029
O ×1 at 0.7201 0.8831 0.3804
O ×1 at 0.4959 0.4950 0.6931
O ×1 at 0.3566 0.6818 0.8892
O ×1 at 0.9656 0.9681 0.6753
O ×1 at 0.0116 0.0164 0.1853
O ×1 at 0.1383 0.3089 0.4008
O ×1 at 0.4985 0.9778 0.6842
O ×1 at 0.0587 0.5669 0.6365
O ×1 at 0.7740 0.0776 0.9282
O ×1 at 0.1595 0.8503 0.3893
O ×1 at 0.9731 0.4823 0.1829
O ×1 at 0.5274 0.0519 0.1659
O ×1 at 0.6744 0.3358 0.3891
O ×1 at 0.8772 0.7061 0.8764
O ×1 at 0.5009 0.4898 0.1962
O ×1 at 0.2980 0.1255 0.9036
Volume 342.6 Å³ per formula unit, formation energy -5192 kJ/mol

---

### Sb8Cl2O11
Space group P2_1/c (No. 14), 42 atoms in the conventional cell
Cell: a = 10.931 Å, b = 4.132 Å, c = 17.601 Å, β = 97.98 °
Sb ×4 at 0.3112 0.1938 0.5252
Sb ×4 at 0.0550 0.6807 0.4289
Sb ×4 at 0.8638 0.4785 0.2372
Sb ×4 at 0.6467 0.9532 0.2775
Cl ×4 at 0.5196 0.4627 0.4038
O ×4 at 0.2020 0.5715 0.5022
O ×4 at 0.1472 0.9967 0.3757
O ×4 at 0.8037 0.9580 0.2289
O ×2 at 0.0000 0.0000 0.5000
O ×4 at 0.7484 0.9102 0.3787
O ×4 at 0.3072 0.9533 0.2408
Volume 393.7 Å³ per formula unit, formation energy -2739 kJ/mol

---

### ScOsAl2
Space group Fm-3m (No. 225), 16 atoms in the conventional cell
Cell: a = 6.254 Å
Sc ×4 at 0.5000 0.5000 0.5000
Al ×8 at 0.2500 0.2500 0.7500
Os ×4 at 0.5000 0.5000 0.0000
Volume 61.1 Å³ per formula unit, formation energy -183 kJ/mol

---

### Li3MnVP3O12
Space group P1 (No. 1), 80 atoms in the conventional cell
Cell: a = 8.286 Å, b = 8.319 Å, c = 14.946 Å, α = 76.11 °, β = 75.06 °, γ = 61.53 °
Li: neighbours 4 to 6 O at 1.91–2.47 Å
Mn: neighbours 6 O at 1.86–2.29 Å
V: neighbours 6 O at 1.90–2.12 Å
P: neighbours 4 O at 1.51–1.56 Å
O: neighbours 1 P at 1.51–1.56 Å, 0 to 1 Mn at 1.86–2.29 Å, 0 to 2 Li at 1.91–2.47 Å, 0 to 1 V at 1.90–2.12 Å
Volume 216.7 Å³ per formula unit, formation energy -4917 kJ/mol

---

### Ce3Rh4Si4
Space group Immm (No. 71), 22 atoms in the conventional cell
Cell: a = 4.058 Å, b = 4.134 Å, c = 24.414 Å
Ce ×2 at 0.5000 0.0000 0.5000
Ce ×4 at 0.0000 0.0000 0.1445
Si ×4 at 0.0000 0.0000 0.3013
Si ×4 at 0.5000 0.0000 0.0485
Rh ×4 at 0.0000 0.0000 0.4002
Rh ×4 at 0.5000 0.0000 0.2503
Volume 204.8 Å³ per formula unit, formation energy -1123 kJ/mol

---

### MgSi2
Space group C2/m (No. 12), 24 atoms in the conventional cell
Cell: a = 9.881 Å, b = 4.040 Å, c = 10.540 Å, β = 94.45 °
Mg ×4 at 0.3671 0.0000 0.0789
Mg ×4 at 0.7070 0.0000 0.6131
Si ×4 at 0.4158 0.5000 0.9065
Si ×4 at 0.4677 0.5000 0.2843
Si ×4 at 0.4144 0.0000 0.6235
Si ×4 at 0.7260 0.0000 0.1993
Volume 52.4 Å³ per formula unit, formation energy 45 kJ/mol

---

### YFeAl
Space group Amm2 (No. 38), 24 atoms in the conventional cell
Cell: a = 8.624 Å, b = 5.411 Å, c = 9.397 Å
Y ×4 at 0.1856 0.5000 0.1669
Y ×4 at 0.3024 0.0000 0.3363
Al ×2 at 0.0000 0.0000 0.1642
Al ×4 at 0.5000 0.2449 0.0824
Al ×2 at 0.5000 0.5000 0.3357
Fe ×4 at 0.2400 0.5000 0.4934
Fe ×4 at 0.0000 0.2563 0.4211
Volume 54.8 Å³ per formula unit, formation energy -89 kJ/mol

---

### Y2Fe17CN
Space group P-1 (No. 2), 21 atoms in the conventional cell
Cell: a = 6.437 Å, b = 6.471 Å, c = 6.513 Å, α = 83.66 °, β = 83.30 °, γ = 82.80 °
Y ×2 at 0.6645 0.6542 0.6572
Fe ×2 at 0.3452 0.8522 0.3415
Fe ×2 at 0.8497 0.3440 0.3420
Fe ×2 at 0.3472 0.3453 0.8538
Fe ×2 at 0.9041 0.9038 0.9046
Fe ×1 at 0.0000 0.5000 0.0000
Fe ×1 at 0.5000 0.0000 0.0000
Fe ×1 at 0.0000 0.0000 0.5000
Fe ×2 at 0.7146 0.0028 0.2827
Fe ×2 at 0.9996 0.2821 0.7194
Fe ×2 at 0.2930 0.7082 0.9986
C ×1 at 0.5000 0.0000 0.5000
N ×1 at 0.0000 0.5000 0.5000
Volume 266.0 Å³ per formula unit, formation energy -201 kJ/mol